## Crystal structures (computed, ±1.2 kcal/mol per atom)

Mo2C4O9
Space group P1 (No. 1), 30 atoms in the conventional cell
Cell: a = 6.597 Å, b = 6.992 Å, c = 8.883 Å, α = 95.38 °, β = 110.73 °, γ = 95.21 °
Mo ×1 at 0.9382 0.5406 0.6119; neighbours 6 O at 1.84–2.34 Å, 1 Mo at 2.39 Å
Mo ×1 at 0.2506 0.4097 0.5895; neighbours 5 O at 1.85–2.39 Å, 2 Mo at 2.39–2.77 Å
Mo ×1 at 0.2776 0.4905 0.0637; neighbours 1 Mo at 2.10 Å, 3 O at 2.11–2.25 Å, 1 C at 2.22 Å
Mo ×1 at 0.4733 0.4839 0.9222; neighbours 2 Mo at 2.10–2.77 Å, 3 O at 2.12–2.63 Å, 1 C at 2.27 Å
C ×1 at 0.7614 0.9852 0.3486; neighbours 2 O at 1.16 Å
C ×1 at 0.3919 0.9670 0.5159; neighbours 2 O at 1.15 Å
C ×1 at 0.3653 0.0931 0.9838; neighbours 2 O at 1.26 Å, 1 C at 1.53 Å
C ×1 at 0.3753 0.8765 0.9918; neighbours 2 O at 1.26 Å, 1 C at 1.53 Å
C ×1 at 0.8480 0.9881 0.7452; neighbours 2 O at 1.15 Å
C ×1 at 0.9118 0.1550 0.1209; neighbours 2 O at 1.16 Å
C ×1 at 0.4841 0.4786 0.3204; neighbours 2 O at 1.28 Å, 1 Mo at 2.22 Å
C ×1 at 0.7682 0.5061 0.8455; neighbours 2 O at 1.31 Å, 1 Mo at 2.27 Å
O ×1 at 0.6942 0.5073 0.3979; neighbours 1 C at 1.30 Å, 1 Mo at 1.98 Å
O ×1 at 0.6392 0.4942 0.6937; neighbours 1 C at 1.31 Å, 3 Mo at 2.34–2.63 Å
O ×1 at 0.2467 0.1796 0.0450; neighbours 1 C at 1.26 Å, 1 Mo at 2.15 Å
O ×1 at 0.4751 0.7879 0.9148; neighbours 1 C at 1.26 Å, 1 Mo at 2.13 Å
O ×1 at 0.2859 0.7939 0.0778; neighbours 1 C at 1.27 Å, 1 Mo at 2.11 Å
O ×1 at 0.4802 0.1816 0.9179; neighbours 1 C at 1.26 Å, 1 Mo at 2.12 Å
O ×1 at 0.8861 0.8763 0.3865; neighbours 1 C at 1.16 Å
O ×1 at 0.3149 0.0978 0.5525; neighbours 1 C at 1.16 Å, 1 Mo at 2.28 Å
O ×1 at 0.4754 0.8413 0.4814; neighbours 1 C at 1.15 Å
O ×1 at 0.6353 0.0934 0.3071; neighbours 1 C at 1.16 Å
O ×1 at 0.7683 0.1182 0.7758; neighbours 1 C at 1.15 Å
O ×1 at 0.9298 0.3227 0.1499; neighbours 1 C at 1.16 Å
O ×1 at 0.8918 0.9877 0.0949; neighbours 1 C at 1.16 Å
O ×1 at 0.9267 0.8556 0.7132; neighbours 1 C at 1.16 Å, 1 Mo at 2.32 Å
O ×1 at 0.9705 0.5119 0.8534; neighbours 1 C at 1.31 Å, 2 Mo at 2.11–2.25 Å
O ×1 at 0.3529 0.4318 0.3924; neighbours 1 C at 1.28 Å, 1 Mo at 2.10 Å
O ×1 at 0.9973 0.2662 0.5843; neighbours 2 Mo at 1.85–2.00 Å
O ×1 at 0.1842 0.6784 0.6019; neighbours 2 Mo at 1.84–1.97 Å
Volume 189.1 Å³ per formula unit, formation energy -380 kcal/mol

MoC5P4S3O5
Space group P2_1/c (No. 14), 144 atoms in the conventional cell
Cell: a = 6.624 Å, b = 34.426 Å, c = 12.232 Å, β = 96.86 °
Mo ×4 at 0.7379 0.3675 0.4923; neighbours 5 C at 2.03–2.07 Å, 1 P at 2.43 Å
Mo ×4 at 0.8477 0.7064 0.0002; neighbours 5 C at 2.02–2.07 Å, 1 P at 2.43 Å
P ×4 at 0.7390 0.0696 0.3794; neighbours 1 S at 2.08 Å, 2 P at 2.24 Å
P ×4 at 0.6863 0.9987 0.1697; neighbours 1 S at 2.09 Å, 2 P at 2.25 Å
P ×4 at 0.3797 0.4905 0.7255; neighbours 1 S at 2.09 Å, 2 P at 2.25 Å
P ×4 at 0.0586 0.4523 0.9183; neighbours 1 S at 2.09 Å, 2 P at 2.24 Å
P ×4 at 0.6059 0.0769 0.8835; neighbours 3 S at 2.10 Å, 1 Mo at 2.43 Å
P ×4 at 0.0349 0.3604 0.9783; neighbours 3 S at 2.10–2.11 Å, 1 Mo at 2.43 Å
P ×4 at 0.8638 0.0564 0.5547; neighbours 1 S at 2.08 Å, 2 P at 2.25 Å
P ×4 at 0.6077 0.5283 0.8272; neighbours 1 S at 2.09 Å, 2 P at 2.25 Å
C ×4 at 0.9902 0.1367 0.9099; neighbours 1 O at 1.14 Å, 1 Mo at 2.06 Å
C ×4 at 0.0623 0.2097 0.6555; neighbours 1 O at 1.14 Å, 1 Mo at 2.07 Å
C ×4 at 0.5615 0.8111 0.4359; neighbours 1 O at 1.14 Å, 1 Mo at 2.05 Å
C ×4 at 0.5762 0.1697 0.8808; neighbours 1 O at 1.14 Å, 1 Mo at 2.07 Å
C ×4 at 0.9075 0.0958 0.0977; neighbours 1 O at 1.14 Å, 1 Mo at 2.04 Å
C ×4 at 0.7576 0.7623 0.9844; neighbours 1 O at 1.14 Å, 1 Mo at 2.02 Å
C ×4 at 0.8703 0.2739 0.9343; neighbours 1 O at 1.14 Å, 1 Mo at 2.06 Å
C ×4 at 0.7476 0.7946 0.6532; neighbours 1 O at 1.14 Å, 1 Mo at 2.06 Å
C ×4 at 0.1708 0.6787 0.4115; neighbours 1 O at 1.15 Å, 1 Mo at 2.03 Å
C ×4 at 0.5019 0.8718 0.9157; neighbours 1 O at 1.14 Å, 1 Mo at 2.06 Å
S ×4 at 0.4791 0.4152 0.2191; neighbours 2 P at 2.09 Å
S ×4 at 0.3669 0.4535 0.4439; neighbours 2 P at 2.09–2.10 Å
S ×4 at 0.7666 0.5983 0.0782; neighbours 2 P at 2.09–2.11 Å
S ×4 at 0.2272 0.6295 0.1343; neighbours 2 P at 2.08–2.11 Å
S ×4 at 0.0479 0.8891 0.3826; neighbours 2 P at 2.08 Å
S ×4 at 0.8085 0.4691 0.3648; neighbours 2 P at 2.09–2.11 Å
O ×4 at 0.3702 0.1257 0.1387; neighbours 1 C at 1.14 Å
O ×4 at 0.9932 0.5751 0.3457; neighbours 1 C at 1.14 Å
O ×4 at 0.0135 0.2874 0.2415; neighbours 1 C at 1.14 Å
O ×4 at 0.5111 0.6903 0.6806; neighbours 1 C at 1.14 Å
O ×4 at 0.3990 0.6804 0.9026; neighbours 1 C at 1.14 Å
O ×4 at 0.7107 0.7057 0.4763; neighbours 1 C at 1.14 Å
O ×4 at 0.2857 0.7621 0.6002; neighbours 1 C at 1.14 Å
O ×4 at 0.8642 0.6383 0.6312; neighbours 1 C at 1.14 Å
O ×4 at 0.6850 0.7058 0.2361; neighbours 1 C at 1.14 Å
O ×4 at 0.1274 0.7953 0.8555; neighbours 1 C at 1.15 Å
Volume 346.2 Å³ per formula unit, formation energy -225 kcal/mol

Rb2MoC2O8
Space group P2_1/c (No. 14), 52 atoms in the conventional cell
Cell: a = 8.959 Å, b = 13.016 Å, c = 7.630 Å, β = 97.07 °
Rb ×4 at 0.1292 0.0125 0.2701; neighbours 9 O at 2.83–3.22 Å
Rb ×4 at 0.3928 0.1403 0.8438; neighbours 9 O at 2.79–3.72 Å
Mo ×4 at 0.0481 0.2331 0.5618; neighbours 6 O at 1.73–2.20 Å
C ×4 at 0.7679 0.3654 0.5392; neighbours 2 O at 1.23–1.28 Å, 1 C at 1.55 Å
C ×4 at 0.7146 0.2555 0.5819; neighbours 2 O at 1.23–1.28 Å, 1 C at 1.55 Å
O ×4 at 0.2115 0.3050 0.6012; neighbours 1 Mo at 1.73 Å, 3 Rb at 2.79–3.15 Å
O ×4 at 0.9093 0.3729 0.5319; neighbours 1 C at 1.28 Å, 1 Mo at 2.20 Å, 2 Rb at 2.92 Å
O ×4 at 0.8179 0.1873 0.5845; neighbours 1 C at 1.28 Å, 1 Mo at 2.17 Å, 1 Rb at 2.85 Å
O ×4 at 0.0188 0.2240 0.3282; neighbours 2 Mo at 1.77–2.15 Å, 1 Rb at 2.98 Å
O ×4 at 0.1049 0.1093 0.6243; neighbours 1 Mo at 1.74 Å, 3 Rb at 2.83–3.01 Å
O ×4 at 0.6765 0.4359 0.5111; neighbours 1 C at 1.23 Å, 3 Rb at 2.88–3.09 Å
O ×4 at 0.5839 0.2403 0.6076; neighbours 1 C at 1.23 Å, 2 Rb at 2.92 Å
O ×4 at 0.4799 0.0181 0.4281; neighbours 1 O at 1.21 Å, 3 Rb at 3.22–3.72 Å
Volume 220.7 Å³ per formula unit, formation energy -513 kcal/mol

Mo3Os3C2
Space group P-3m1 (No. 164), 8 atoms in the conventional cell
Cell: a = 2.850 Å, c = 14.083 Å
Mo ×2 at 0.6667 0.3333 0.1894; neighbours 3 C at 2.09 Å, 3 Os at 2.76 Å, 9 Mo at 2.85–3.13 Å
Mo ×1 at 0.0000 0.0000 0.0000; neighbours 6 C at 2.15 Å, 12 Mo at 2.85–3.13 Å
Os ×2 at 0.6667 0.3333 0.6535; neighbours 9 Os at 2.72–2.85 Å, 3 Mo at 2.76 Å
Os ×1 at 0.0000 0.0000 0.5000; neighbours 12 Os at 2.72–2.85 Å
C ×2 at 0.3333 0.6667 0.0984; neighbours 6 Mo at 2.09–2.15 Å
Volume 99.0 Å³ per formula unit, formation energy 27 kcal/mol


## Crystal structures (±6 kJ/mol per atom)

### PuMoC2
Space group Pnma (No. 62), 16 atoms in the conventional cell
Cell: a = 5.657 Å, b = 3.298 Å, c = 10.849 Å
Pu ×4 at 0.0831 0.7500 0.8599; neighbours 7 C at 2.41–2.54 Å, 7 Mo at 3.22–3.31 Å, 6 Pu at 3.30–3.70 Å
Mo ×4 at 0.4138 0.7500 0.1046; neighbours 5 C at 2.10–2.22 Å, 4 Mo at 2.97–3.30 Å, 7 Pu at 3.22–3.31 Å
C ×4 at 0.1617 0.7500 0.2462; neighbours 2 Mo at 2.10–2.14 Å, 4 Pu at 2.44–2.52 Å
C ×4 at 0.2368 0.7500 0.5110; neighbours 3 Mo at 2.12–2.22 Å, 3 Pu at 2.41–2.54 Å
Volume 50.6 Å³ per formula unit, formation energy −122 kJ/mol

---

### MoReC2
Space group Cm (No. 8), 8 atoms in the conventional cell
Cell: a = 5.270 Å, b = 3.222 Å, c = 5.257 Å, β = 111.59 °
Re ×2 at 0.4563 0.5000 0.9902; neighbours 6 C at 2.02–2.33 Å, 6 Mo at 2.70–3.24 Å, 6 Re at 3.09–3.22 Å
Mo ×2 at 0.5358 0.0000 0.5019; neighbours 6 C at 2.04–2.33 Å, 6 Re at 2.70–3.24 Å, 6 Mo at 3.09–3.22 Å
C ×2 at 0.7588 0.5000 0.7609; neighbours 3 Re at 2.05–2.33 Å, 3 Mo at 2.16–2.33 Å
C ×2 at 0.7498 0.0000 0.2471; neighbours 3 Re at 2.02–2.30 Å, 3 Mo at 2.04–2.28 Å
Volume 41.5 Å³ per formula unit, formation energy 189 kJ/mol